Crystal structure (calculated, ±0.07 eV/atom)

U2PtSi3
Space group Pmm2 (No. 25), 6 atoms in the conventional cell
Cell: a = 3.900 Å, b = 4.118 Å, c = 7.015 Å
U ×1 at 0.0000 0.5000 0.9908; neighbours 10 Si at 2.98–3.09 Å, 2 Pt at 3.09 Å, 8 U at 3.90–4.18 Å
U ×1 at 0.0000 0.0000 0.5090; neighbours 8 Si at 3.00–3.10 Å, 4 Pt at 3.09 Å, 8 U at 3.90–4.18 Å
Si ×1 at 0.5000 0.0000 0.8331; neighbours 3 Si at 2.33–2.36 Å, 6 U at 3.00–3.04 Å
Si ×1 at 0.5000 0.0000 0.1647; neighbours 1 Si at 2.33 Å, 2 Pt at 2.37 Å, 6 U at 3.09–3.10 Å
Si ×1 at 0.5000 0.5000 0.6698; neighbours 2 Si at 2.36 Å, 1 Pt at 2.36 Å, 6 U at 2.98–3.05 Å
Pt ×1 at 0.5000 0.5000 0.3327; neighbours 3 Si at 2.36 Å, 6 U at 3.09 Å
Volume 112.7 Å³ per formula unit, formation energy -0.695 eV/atom